Polymorphs of K3Rh (calculated, ±0.6 kcal/mol)

a) C2/m, 177.9 Å³ per formula unit, energy above the lowest 0.0 kcal/mol; a = 9.851 Å, b = 5.683 Å, c = 6.356 Å, β = 90.2 °
   K (0.500, 0.500, 0.500): 2 Rh at 3.18 Å, 8 K at 4.11–5.07 Å
   K (0.333, 0.000, 0.110): 3 Rh at 3.36 Å, 7 K at 3.57–5.07 Å
   Rh (0.500, 0.500, 0.000): 8 K at 3.18–3.36 Å

b) I4/mmm, 131.6 Å³ per formula unit, energy above the lowest 1.0 kcal/mol; a = 5.671 Å, c = 8.187 Å
   K (0.500, 0.000, 0.750): 4 Rh at 3.50 Å, 10 K at 3.50–4.09 Å
   K (0.000, 0.000, 0.500): 8 K at 3.50 Å, 6 Rh at 4.01–4.09 Å
   Rh (0.000, 0.000, 0.000): 14 K at 3.50–4.09 Å

c) C2/m, 178.7 Å³ per formula unit, energy above the lowest 0.0 kcal/mol; a = 9.819 Å, b = 5.719 Å, c = 6.365 Å, β = 90.4 °
   K (0.000, 0.000, 0.500): 2 Rh at 3.18 Å, 8 K at 4.13–5.05 Å
   K (0.834, 0.500, 0.107): 3 Rh at 3.34–3.37 Å, 7 K at 3.55–5.05 Å
   Rh (0.500, 0.500, 0.000): 8 K at 3.18–3.37 Å

d) P-3m1, 178.0 Å³ per formula unit, energy above the lowest 0.0 kcal/mol; a = 5.691 Å, c = 6.347 Å
   K (0.000, 0.000, 0.500): 2 Rh at 3.17 Å, 12 K at 4.12–5.07 Å
   K (0.333, 0.667, 0.892): 3 Rh at 3.36 Å, 9 K at 3.56–5.07 Å
   Rh (0.000, 0.000, 0.000): 8 K at 3.17–3.36 Å

e) P6_3/mmc, 149.0 Å³ per formula unit, energy above the lowest 2.0 kcal/mol; a = 7.842 Å, c = 5.596 Å
   K (0.375, 0.187, 0.750): 4 Rh at 3.43–3.93 Å, 8 K at 3.44–4.41 Å
   Rh (0.667, 0.333, 0.250): 12 K at 3.43–3.93 Å


Polymorphs of K3SI (±0.8 kcal/mol)

A) P6_3cm, 226.7 Å³ per formula unit, energy above the lowest 0.0 kcal/mol; a = 13.703 Å, c = 8.364 Å
   K (0.000, 0.845, 0.861): 2 S at 2.96–3.00 Å, 3 I at 3.74–3.82 Å
   K (0.486, 0.272, 0.532): 2 S at 3.01–3.03 Å, 2 I at 3.63–3.74 Å
   S (0.667, 0.333, 0.784): 6 K at 3.01–3.03 Å
   S (0.000, 0.000, 0.608): 6 K at 2.96–3.00 Å
   I (0.000, 0.305, 0.747): 7 K at 3.63–3.82 Å
B) P6_3cm, 227.7 Å³ per formula unit, energy above the lowest 0.0 kcal/mol; a = 13.727 Å, c = 8.372 Å
   K (0.000, 0.846, 0.856): 2 S at 2.96–3.00 Å, 3 I at 3.72–3.90 Å
   K (0.485, 0.266, 0.533): 2 S at 3.02 Å, 2 I at 3.64–3.72 Å
   S (0.667, 0.333, 0.784): 6 K at 3.02 Å
   S (0.000, 0.000, 0.602): 6 K at 2.96–3.00 Å
   I (0.000, 0.304, 0.752): 7 K at 3.64–3.90 Å


Polymorphs of K3SbS4 (±7 meV/atom)

a) I-43m, 223.2 Å³ per formula unit, energy above the lowest 8 meV/atom
   K: 8 S at 3.12–3.74 Å
   Sb: 4 S at 2.34 Å
   S: 1 Sb at 2.34 Å, 6 K at 3.12–3.74 Å

b) Cmc2_1, 226.4 Å³ per formula unit, energy above the lowest 0 meV/atom
   K: 7 S at 3.10–3.65 Å
   K: 6 S at 3.16–3.37 Å
   Sb: 4 S at 2.33 Å
   S: 1 Sb at 2.34 Å, 4 K at 3.10–3.23 Å
   S: 1 Sb at 2.34 Å, 5 K at 3.18–3.26 Å
   S: 1 Sb at 2.33 Å, 5 K at 3.16–3.65 Å